BaO with oxides of group 12 (computed, ±0.07 eV)

- Zn: reaction ZnO + BaO -> BaZnO2, reaction energy per formula unit formed -0.18 eV
- Cd: reaction CdO + BaO -> BaCdO2, reaction energy per formula unit formed -0.18 eV
- Hg: reaction HgO + BaO -> BaHgO2, reaction energy per formula unit formed -0.71 eV

IrO2 with oxides of the lanthanides (±4 kcal/mol)

element  reaction                   energy per formula unit of product (kcal/mol)
Pr       Pr2O3 + 2 IrO2 → Pr2Ir2O7  -13
Nd       Nd2O3 + 2 IrO2 → Nd2Ir2O7  -15
Eu       Eu2O3 + 2 IrO2 → Eu2Ir2O7  -11

P2O5 with oxides of group 13 (±0.2 eV)

- Al: reaction Al2O3 + 3 P2O5 → 2 AlP3O9, reaction energy per formula unit formed -2.65 eV, change in volume 4.4 %
- Ga: reaction Ga2O3 + 3 P2O5 → 2 GaP3O9, reaction energy per formula unit formed -2.31 eV, change in volume 3.9 %
- In: reaction In2O3 + 3 P2O5 → 2 InP3O9, reaction energy per formula unit formed -2.61 eV, change in volume 11.6 %

B2O3 with oxides of the 3d metals

| element | reaction | reaction energy per formula unit formed (eV) | change in volume (%) |
| --- | --- | --- | --- |
| Mn | MnO + 2 B2O3 -> MnB4O7 | -0.99 | 27.0 |
| Co | CoO + 2 B2O3 -> CoB4O7 | -0.69 | 22.6 |
| Ni | NiO + 2 B2O3 -> NiB4O7 | -0.44 | -3.4 |
| Cu | CuO + 2 B2O3 -> CuB4O7 | -0.52 | -6.4 |
| Zn | ZnO + 2 B2O3 -> ZnB4O7 | -0.64 | 22.8 |

TeO2 with oxides of group 12 (±0.15 eV)

element  reaction              reaction energy per formula unit formed (eV)  change in volume (%)
Zn       ZnO + TeO2 -> ZnTeO3  −0.25                                         3.4
Cd       CdO + TeO2 -> CdTeO3  −0.56                                         4.7
Hg       HgO + TeO2 -> HgTeO3  −0.23                                         −1.5

MoO2 with oxides of the alkali metals (±14 kJ/mol)

element  reaction                  energy per formula unit of product (kJ/mol)
Na       Na2O + 2 MoO2 = Na2Mo2O5  -34
K        K2O + 2 MoO2 = K2Mo2O5    -57
Rb       Rb2O + 2 MoO2 = Rb2Mo2O5  -18